## Crystal structure (calculated, from a machine-learned potential, ±0.05 eV/atom)

ReP4
Space group Pbca (No. 61), 40 atoms in the conventional cell
Cell: a = 6.220 Å, b = 9.226 Å, c = 10.835 Å
Re ×8; neighbours 6 P at 2.34–2.52 Å, 1 Re at 3.01 Å
P ×8; neighbours 2 P at 2.21–2.25 Å, 2 Re at 2.42–2.52 Å
P ×8; neighbours 3 P at 2.17–2.25 Å, 1 Re at 2.39 Å
P ×8; neighbours 3 P at 2.17–2.19 Å, 1 Re at 2.35 Å
P ×8; neighbours 2 P at 2.18–2.21 Å, 2 Re at 2.34–2.37 Å
Volume 77.7 Å³ per formula unit, formation energy -0.369 eV/atom